# Crystal structures (computed, machine-learned potential, ±0.05 eV per atom)

Ca7Mg2N6
Space group C2/m (No. 12), 30 atoms in the conventional cell
Cell: a = 6.113 Å, b = 12.519 Å, c = 6.400 Å, β = 94.23 °
Ca ×2 at 0.0000 0.5000 0.5000; neighbours 6 N at 2.59–2.78 Å
Ca ×4 at 0.0000 0.6236 0.0000; neighbours 4 N at 2.42–2.48 Å
Ca ×8 at 0.3497 0.6718 0.6739; neighbours 4 N at 2.39–2.48 Å
Mg ×4 at 0.1224 0.0000 0.8297; neighbours 4 N at 2.15–2.24 Å
N ×8 at 0.2413 0.8548 0.6984; neighbours 1 Mg at 2.15 Å, 5 Ca at 2.39–2.78 Å
N ×4 at 0.7423 0.5000 0.1600; neighbours 2 Mg at 2.19–2.24 Å, 5 Ca at 2.48–2.59 Å
Volume 244.2 Å³ per formula unit, formation energy -11.84 eV per formula unit

CaMg3SiN4
Space group I4_1/a (No. 88), 144 atoms in the conventional cell, origin choice 2
Cell: a = 11.368 Å, c = 13.361 Å
Ca ×16 at 0.7356 0.4773 0.6569; neighbours 7 N at 2.54–3.14 Å
Mg ×16 at 0.4947 0.6151 0.8218; neighbours 5 N at 2.07–2.59 Å
Mg ×16 at 0.1615 0.2665 0.1896; neighbours 4 N at 1.97–2.19 Å
Mg ×16 at 0.8440 0.2210 0.6887; neighbours 4 N at 2.06–2.14 Å
Si ×16 at 0.9607 0.4302 0.8036; neighbours 4 N at 1.75–1.77 Å
N ×16 at 0.1496 0.2093 0.3358; neighbours 1 Si at 1.77 Å, 4 Mg at 2.06–2.59 Å, 1 Ca at 2.57 Å
N ×16 at 0.3303 0.8490 0.2968; neighbours 1 Si at 1.75 Å, 3 Mg at 2.06–2.14 Å, 2 Ca at 2.60–2.66 Å
N ×16 at 0.9127 0.5770 0.8157; neighbours 1 Si at 1.76 Å, 3 Mg at 1.97–2.11 Å, 2 Ca at 2.54–3.14 Å
N ×16 at 0.5546 0.4284 0.8009; neighbours 1 Si at 1.76 Å, 3 Mg at 2.06–2.25 Å, 2 Ca at 2.61–2.87 Å
Volume 107.9 Å³ per formula unit, formation energy -10.45 eV per formula unit

NaCaMg14
Space group P-6m2 (No. 187), 16 atoms in the conventional cell
Cell: a = 6.558 Å, c = 10.463 Å
Na ×1 at 0.0000 0.0000 0.5000; neighbours 12 Mg at 3.22–3.28 Å
Ca ×1 at 0.0000 0.0000 0.0000; neighbours 12 Mg at 3.28 Å
Mg ×3 at 0.0083 0.5042 0.0000; neighbours 10 Mg at 3.20–3.36 Å, 2 Ca at 3.28 Å
Mg ×3 at 0.0001 0.5001 0.5000; neighbours 10 Mg at 3.19–3.28 Å, 2 Na at 3.28 Å
Mg ×6 at 0.1699 0.8301 0.2538; neighbours 10 Mg at 3.19–3.34 Å, 1 Na at 3.22 Å, 1 Ca at 3.28 Å
Mg ×2 at 0.6667 0.3333 0.2463; neighbours 12 Mg at 3.23–3.28 Å
Volume 389.6 Å³ per formula unit, formation energy 0.54 eV per formula unit

NaCa9MgP7O28
Space group R3c (No. 161), 276 atoms in the conventional cell
Cell: a = 10.294 Å, c = 36.840 Å
Na ×6 at 0.0000 0.0000 0.1871; neighbours 6 O at 2.40–2.79 Å
Ca ×18 at 0.8126 0.6019 0.1576; neighbours 9 O at 2.37–3.02 Å
Ca ×18 at 0.8749 0.1581 0.0637; neighbours 8 O at 2.35–2.68 Å
Ca ×18 at 0.7972 0.1922 0.2652; neighbours 8 O at 2.31–2.82 Å
Mg ×6 at 0.0000 0.0000 0.0002; neighbours 6 O at 2.06 Å
P ×18 at 0.1942 0.3439 0.0304; neighbours 4 O at 1.53 Å
P ×18 at 0.5077 0.5294 0.3010; neighbours 4 O at 1.53–1.56 Å
P ×6 at 0.6667 0.3333 0.0990; neighbours 4 O at 1.53 Å
O ×18 at 0.5313 0.4859 0.1566; neighbours 1 P at 1.53 Å, 3 Ca at 2.34–2.52 Å
O ×18 at 0.4310 0.5904 0.2039; neighbours 1 P at 1.54 Å, 1 Mg at 2.07 Å, 2 Ca at 2.41 Å
O ×18 at 0.4561 0.3671 0.2171; neighbours 1 P at 1.53 Å, 3 Ca at 2.31–2.68 Å
O ×18 at 0.6888 0.6263 0.2092; neighbours 1 P at 1.53 Å, 3 Ca at 2.37–2.62 Å
O ×18 at 0.3472 0.4388 0.2868; neighbours 1 P at 1.53 Å, 3 Ca at 2.42–2.82 Å
O ×18 at 0.5789 0.4272 0.2991; neighbours 1 P at 1.56 Å, 1 Mg at 2.06 Å, 2 Ca at 2.47 Å
O ×18 at 0.6113 0.6676 0.2777; neighbours 1 P at 1.54 Å, 3 Ca at 2.36–2.45 Å
O ×6 at 0.0000 0.0000 0.3071; neighbours 1 P at 1.53 Å, 3 Ca at 2.48 Å
O ×18 at 0.1396 0.1423 0.2517; neighbours 1 P at 1.54 Å, 3 Ca at 2.35–3.02 Å, 1 Na at 2.79 Å
O ×18 at 0.0779 0.8218 0.1728; neighbours 1 P at 1.54 Å, 1 Na at 2.40 Å, 2 Ca at 2.43–2.59 Å
Volume 563.4 Å³ per formula unit, formation energy -148.43 eV per formula unit

Na2CaMgS3O12
Space group P1 (No. 1), 114 atoms in the conventional cell
Cell: a = 8.791 Å, b = 8.843 Å, c = 22.030 Å, α = 90.07 °, β = 90.19 °, γ = 119.63 °
Na: neighbours 5 to 9 O at 2.29–3.04 Å
Ca: neighbours 6 to 7 O at 2.21–3.14 Å
Mg: neighbours 6 O at 1.98–2.19 Å
S: neighbours 4 O at 1.44–1.50 Å
O: neighbours 1 S at 1.44–1.50 Å, 0 to 1 Mg at 1.98–2.19 Å, 0 to 2 Na at 2.29–3.04 Å, 0 to 2 Ca at 2.21–3.14 Å
Volume 248.1 Å³ per formula unit, formation energy -42.79 eV per formula unit

Na6Ca2Mg2SiS5O24
Space group P1 (No. 1), 120 atoms in the conventional cell
Cell: a = 8.919 Å, b = 8.930 Å, c = 22.118 Å, α = 90.22 °, β = 90.31 °, γ = 119.88 °
Na: neighbours 6 to 9 O at 2.22–3.02 Å
Ca: neighbours 6 to 7 O at 2.11–2.92 Å
Mg: neighbours 6 O at 1.93–2.29 Å
Si: neighbours 4 O at 1.61–1.65 Å
S: neighbours 4 O at 1.45–1.51 Å
O: neighbours 0 to 1 Si at 1.61–1.65 Å, 0 to 2 Ca at 2.11–2.92 Å, 0 to 3 Na at 2.22–3.02 Å, 0 to 1 S at 1.45–1.51 Å, 0 to 1 Mg at 1.93–2.29 Å
Volume 509.1 Å³ per formula unit, formation energy -93.25 eV per formula unit

---

# Crystal structure (±3 kJ/mol per atom)

Na14Ca4Mg4Si3S9O48
Space group P1 (No. 1), 246 atoms in the conventional cell
Cell: a = 9.067 Å, b = 15.453 Å, c = 21.752 Å, α = 90.14 °, β = 90.54 °, γ = 90.01 °
Na: neighbours 5 to 9 O at 2.21–3.05 Å
Ca: neighbours 6 to 8 O at 2.16–3.08 Å
Mg: neighbours 5 to 6 O at 1.89–2.40 Å
Si: neighbours 4 O at 1.61–1.67 Å
S: neighbours 4 O at 1.45–1.49 Å
O: neighbours 0 to 1 S at 1.45–1.49 Å, 0 to 2 Ca at 2.16–3.08 Å, 0 to 4 Na at 2.21–3.05 Å, 0 to 1 Si at 1.61–1.67 Å, 0 to 1 Mg at 1.89–2.40 Å
Volume 1015.9 Å³ per formula unit, formation energy -18846 kJ/mol